## Relaxed crystal structures (computed, machine-learned potential, ±0.05 eV per atom)

### AlH10C3N6OF5
Space group P2_1/c (No. 14), 104 atoms in the conventional cell
Cell: a = 7.457 Å, b = 8.767 Å, c = 13.346 Å, β = 106.26 °
Al ×4 at 0.2077 0.2234 0.3019; neighbours 5 F at 1.76–1.83 Å, 1 O at 1.92 Å
H ×4 at 0.1895 0.0663 0.1039; neighbours 1 N at 1.01 Å
H ×4 at 0.5599 0.3777 0.2115; neighbours 1 N at 1.02 Å
H ×4 at 0.0707 0.8302 0.1462; neighbours 1 O at 0.98 Å
H ×4 at 0.1333 0.5322 0.1275; neighbours 1 N at 1.02 Å
H ×4 at 0.6561 0.0176 0.1170; neighbours 1 N at 1.05 Å
H ×4 at 0.2620 0.1344 0.0005; neighbours 1 N at 1.02 Å
H ×4 at 0.5308 0.1812 0.2217; neighbours 1 N at 1.02 Å
H ×4 at 0.0112 0.5524 0.7259; neighbours 1 O at 0.99 Å
H ×4 at 0.6746 0.4806 0.0835; neighbours 1 N at 1.02 Å
H ×4 at 0.2158 0.4186 0.0410; neighbours 1 N at 1.01 Å
C ×4 at 0.2410 0.6455 0.0265; neighbours 3 N at 1.31–1.37 Å
C ×4 at 0.2592 0.5967 0.5119; neighbours 3 N at 1.31–1.37 Å
C ×4 at 0.6455 0.2523 0.1077; neighbours 3 N at 1.30–1.34 Å
N ×4 at 0.6878 0.3733 0.0568; neighbours 1 H at 1.02 Å, 2 C at 1.34–1.37 Å
N ×4 at 0.2160 0.7835 0.0619; neighbours 2 C at 1.33 Å
N ×4 at 0.6731 0.1129 0.0730; neighbours 1 H at 1.05 Å, 2 C at 1.34–1.37 Å
N ×4 at 0.2405 0.0424 0.0427; neighbours 2 H at 1.01 Å, 1 C at 1.31 Å
N ×4 at 0.5791 0.2703 0.1874; neighbours 2 H at 1.02 Å, 1 C at 1.30 Å
N ×4 at 0.2001 0.5224 0.0709; neighbours 2 H at 1.01 Å, 1 C at 1.31 Å
O ×4 at 0.0312 0.3677 0.3276; neighbours 2 H at 0.98 Å, 1 Al at 1.92 Å
F ×4 at 0.3770 0.0848 0.2880; neighbours 1 Al at 1.80 Å
F ×4 at 0.3630 0.3828 0.3112; neighbours 1 Al at 1.80 Å
F ×4 at 0.1150 0.2407 0.1658; neighbours 1 Al at 1.76 Å
F ×4 at 0.2960 0.1990 0.4436; neighbours 1 Al at 1.83 Å
F ×4 at 0.0411 0.0753 0.3069; neighbours 1 Al at 1.81 Å
Volume 209.4 Å³ per formula unit, formation energy -28.83 eV per formula unit

---

### Al2H8C2P2NO8F
Space group P2_1/c (No. 14), 96 atoms in the conventional cell
Cell: a = 9.365 Å, b = 12.657 Å, c = 8.552 Å, β = 112.13 °
Al ×4 at 0.5639 0.4023 0.0909; neighbours 4 O at 1.80–1.92 Å, 2 F at 1.87–1.90 Å
Al ×4 at 0.8730 0.1174 0.3172; neighbours 4 O at 1.73–1.75 Å
P ×4 at 0.7837 0.5509 0.0191; neighbours 4 O at 1.52–1.54 Å
P ×4 at 0.7053 0.2896 0.4539; neighbours 4 O at 1.51–1.54 Å
H ×4 at 0.6776 0.7389 0.4137; neighbours 1 N at 1.04 Å
H ×4 at 0.6528 0.6415 0.2740; neighbours 1 N at 1.02 Å
H ×4 at 0.6400 0.6223 0.6093; neighbours 1 C at 1.08 Å
H ×4 at 0.9237 0.6881 0.4169; neighbours 1 C at 1.08 Å
H ×4 at 0.6433 0.5136 0.4779; neighbours 1 C at 1.08 Å
H ×4 at 0.9057 0.6496 0.6085; neighbours 1 C at 1.09 Å
H ×4 at 0.4887 0.6055 0.4087; neighbours 1 C at 1.08 Å
H ×4 at 0.8804 0.5544 0.4462; neighbours 1 C at 1.09 Å
C ×4 at 0.8640 0.6364 0.4730; neighbours 3 H at 1.08 Å, 1 N at 1.48 Å
C ×4 at 0.6107 0.5954 0.4805; neighbours 3 H at 1.08 Å, 1 N at 1.48 Å
N ×4 at 0.6965 0.6593 0.3999; neighbours 2 H at 1.02 Å, 2 C at 1.48 Å
O ×4 at 0.6159 0.3587 0.3056; neighbours 1 P at 1.51 Å, 1 Al at 1.80 Å
O ×4 at 0.5953 0.2213 0.5015; neighbours 1 P at 1.51 Å, 1 Al at 1.81 Å
O ×4 at 0.8248 0.2224 0.4169; neighbours 1 P at 1.53 Å, 1 Al at 1.73 Å
O ×4 at 0.7562 0.4634 0.1259; neighbours 1 P at 1.52 Å, 1 Al at 1.88 Å
O ×4 at 0.6497 0.6298 0.9603; neighbours 1 P at 1.53 Å, 1 Al at 1.92 Å
O ×4 at 0.9278 0.6148 0.1223; neighbours 1 P at 1.54 Å, 1 Al at 1.74 Å
O ×4 at 0.8102 0.5035 0.8659; neighbours 1 P at 1.54 Å, 1 Al at 1.75 Å
O ×4 at 0.7948 0.3636 0.6009; neighbours 1 P at 1.54 Å, 1 Al at 1.73 Å
F ×4 at 0.5069 0.5384 0.1291; neighbours 2 Al at 1.87–1.90 Å
Volume 234.7 Å³ per formula unit, formation energy -42.50 eV per formula unit

---

### Sm2Mn2Fe13Al2C
Space group P-1 (No. 2), 20 atoms in the conventional cell
Cell: a = 6.492 Å, b = 6.495 Å, c = 6.507 Å, α = 83.01 °, β = 82.87 °, γ = 82.82 °
Sm ×2 at 0.6560 0.6458 0.6545; neighbours 1 C at 2.54 Å, 16 Fe at 3.01–3.38 Å, 1 Al at 3.08 Å, 2 Mn at 3.34–3.39 Å, 2 Sm at 3.82–4.92 Å
Mn ×1 at 0.0000 0.5000 0.0000; neighbours 8 Fe at 2.46–2.48 Å, 2 Al at 2.62 Å, 2 Sm at 3.34 Å
Mn ×1 at 0.5000 0.0000 0.0000; neighbours 8 Fe at 2.45–2.48 Å, 2 Al at 2.61 Å, 2 Sm at 3.39 Å
Al ×2 at 0.8981 0.8988 0.8955; neighbours 1 Al at 2.58 Å, 10 Fe at 2.60–2.86 Å, 2 Mn at 2.61 Å, 1 Sm at 3.08 Å
Fe ×2 at 0.3450 0.8507 0.3457; neighbours 1 C at 1.92 Å, 7 Fe at 2.47–2.68 Å, 1 Mn at 2.48 Å, 1 Al at 2.64 Å, 3 Sm at 3.09–3.27 Å
Fe ×2 at 0.8462 0.3438 0.3427; neighbours 1 Mn at 2.48 Å, 7 Fe at 2.48–2.67 Å, 1 Al at 2.64 Å, 3 Sm at 3.04–3.25 Å
Fe ×2 at 0.3405 0.3426 0.8464; neighbours 2 Mn at 2.46–2.48 Å, 6 Fe at 2.50–2.64 Å, 1 Al at 2.65 Å, 3 Sm at 3.07–3.26 Å
Fe ×2 at 0.7166 0.0012 0.2832; neighbours 1 C at 1.86 Å, 7 Fe at 2.45–2.68 Å, 1 Mn at 2.45 Å, 2 Al at 2.74–2.77 Å, 2 Sm at 3.14 Å
Fe ×2 at 0.9979 0.2902 0.7094; neighbours 7 Fe at 2.45–2.67 Å, 1 Mn at 2.46 Å, 2 Al at 2.80–2.83 Å, 2 Sm at 3.02–3.08 Å
Fe ×2 at 0.2964 0.7027 0.0001; neighbours 2 Mn at 2.46 Å, 7 Fe at 2.50–3.49 Å, 2 Al at 2.86 Å, 2 Sm at 3.01–3.05 Å
Fe ×1 at 0.0000 0.0000 0.5000; neighbours 8 Fe at 2.45–2.48 Å, 2 Al at 2.60 Å, 2 Sm at 3.38 Å
C ×1 at 0.5000 0.0000 0.5000; neighbours 4 Fe at 1.86–1.92 Å, 2 Sm at 2.54 Å
Volume 268.6 Å³ per formula unit, formation energy -0.61 eV per formula unit

---

### AlH36C12S6I3O6
Space group R-3 (No. 148), 192 atoms in the conventional cell
Cell: a = 10.725 Å, c = 23.582 Å
Al ×3 at 0.0000 0.0000 0.0000; neighbours 6 O at 1.89 Å
H ×18 at 0.1909 0.9987 0.1628; neighbours 1 C at 1.09 Å
H ×18 at 0.3023 0.9194 0.1543; neighbours 1 C at 1.09 Å
H ×18 at 0.3628 0.0974 0.1269; neighbours 1 C at 1.09 Å
H ×18 at 0.3781 0.4220 0.9644; neighbours 1 C at 1.09 Å
H ×18 at 0.5638 0.9283 0.3438; neighbours 1 C at 1.09 Å
H ×18 at 0.5267 0.8270 0.2798; neighbours 1 C at 1.09 Å
C ×18 at 0.3356 0.9319 0.0331; neighbours 3 H at 1.09 Å, 1 S at 1.77 Å
C ×18 at 0.6587 0.0556 0.1976; neighbours 3 H at 1.09 Å, 1 S at 1.77 Å
S ×18 at 0.5813 0.0638 0.2629; neighbours 1 O at 1.54 Å, 2 C at 1.77 Å
I ×6 at 0.3333 0.6667 0.4167
I ×3 at 0.3333 0.6667 0.1667
O ×18 at 0.1596 0.0328 0.0449; neighbours 1 S at 1.54 Å, 1 Al at 1.89 Å
Volume 783.0 Å³ per formula unit, formation energy -25.91 eV per formula unit

* * *

## Relaxed crystal structure (±1.2 kcal/mol per atom)

### KAlH2CO5
Space group Cmcm (No. 63), 40 atoms in the conventional cell
Cell: a = 6.273 Å, b = 11.869 Å, c = 5.616 Å
K ×4 at 0.5000 0.3431 0.2500; neighbours 10 O at 2.76–3.33 Å
Al ×4 at 0.5000 0.0000 0.0000; neighbours 6 O at 1.88–1.91 Å
H ×8 at 0.2863 0.4198 0.7500; neighbours 1 O at 0.97 Å
C ×4 at 0.5000 0.2128 0.7500; neighbours 3 O at 1.27–1.29 Å
O ×8 at 0.8009 0.4873 0.7500; neighbours 1 H at 0.97 Å, 2 Al at 1.88 Å, 1 K at 2.76 Å
O ×8 at 0.5000 0.1591 0.9500; neighbours 1 C at 1.29 Å, 1 Al at 1.91 Å, 3 K at 2.76–3.33 Å
O ×4 at 0.5000 0.3195 0.7500; neighbours 1 C at 1.27 Å, 2 K at 2.82 Å
Volume 104.5 Å³ per formula unit, formation energy -483 kcal/mol